L3ZnH5 (I4/mcm), L = K, Rb and Cs (computed, from a machine-learned potential, ±5 kJ/mol per atom)

compound  a (Å)  c (Å)   volume per formula unit (Å³)  L–H distance (Å)  formation energy (kJ/mol)
K3ZnH5    7.390  11.102  151.6                         2.69              -245
Rb3ZnH5   7.736  11.548  172.8                         2.84              -242
Cs3ZnH5   8.096  12.082  198.0                         2.98              -261